Relaxed crystal structures (calculated, machine-learned potential, ±0.05 eV/atom)

### CdRe2N4O8
Space group P-1 (No. 2), 15 atoms in the conventional cell
Cell: a = 5.808 Å, b = 5.892 Å, c = 8.926 Å, α = 75.23 °, β = 78.94 °, γ = 63.58 °
Cd ×1; neighbours 6 O at 2.25 Å
Re ×2; neighbours 4 O at 1.70–1.74 Å
N ×2; neighbours 1 N at 1.09 Å
N ×2; neighbours 1 N at 1.09 Å
O ×2; neighbours 1 Re at 1.74 Å, 1 Cd at 2.26 Å
O ×2; neighbours 1 Re at 1.70 Å
O ×2; neighbours 1 Re at 1.74 Å, 1 Cd at 2.25 Å
O ×2; neighbours 1 Re at 1.74 Å, 1 Cd at 2.26 Å
Volume 263.5 Å³ per formula unit, formation energy -1.148 eV/atom

### Tb3Co2Si3
Space group Cmcm (No. 63), 32 atoms in the conventional cell
Cell: a = 4.089 Å, b = 10.443 Å, c = 13.605 Å
Tb ×4; neighbours 5 Si at 2.87–3.21 Å, 4 Co at 3.22 Å, 8 Tb at 3.50–4.09 Å
Tb ×8; neighbours 7 Si at 2.92–3.29 Å, 4 Co at 2.95–3.13 Å, 7 Tb at 3.50–4.09 Å
Co ×8; neighbours 4 Si at 2.34–2.63 Å, 6 Tb at 2.95–3.22 Å, 2 Co at 3.03 Å
Si ×4; neighbours 2 Co at 2.63 Å, 7 Tb at 2.87–3.21 Å
Si ×8; neighbours 3 Co at 2.34–2.36 Å, 6 Tb at 2.87–3.29 Å
Volume 145.2 Å³ per formula unit, formation energy -0.763 eV/atom

### LiCo3O2F6
Space group P-1 (No. 2), 24 atoms in the conventional cell
Cell: a = 4.982 Å, b = 6.957 Å, c = 7.317 Å, α = 78.74 °, β = 89.58 °, γ = 88.66 °
Li ×2; neighbours 5 F at 1.90–2.30 Å, 1 O at 2.24 Å
Co ×2; neighbours 1 O at 1.78 Å, 5 F at 1.94–2.07 Å
Co ×2; neighbours 2 O at 1.74–2.12 Å, 4 F at 1.94–2.02 Å
Co ×2; neighbours 2 O at 1.80–1.89 Å, 4 F at 1.97–2.03 Å
O ×2; neighbours 3 Co at 1.78–2.12 Å
O ×2; neighbours 2 Co at 1.74–1.80 Å, 1 Li at 2.24 Å
F ×2; neighbours 1 Li at 1.90 Å, 2 Co at 1.98 Å
F ×2; neighbours 1 Li at 1.98 Å, 2 Co at 1.98–2.01 Å
F ×2; neighbours 3 Co at 2.02–2.07 Å
F ×2; neighbours 2 Co at 1.94–2.00 Å, 1 Li at 1.98 Å
F ×2; neighbours 2 Co at 1.96–2.00 Å, 1 Li at 1.96 Å
F ×2; neighbours 2 Co at 1.94–1.97 Å, 1 Li at 2.30 Å
Volume 124.3 Å³ per formula unit, formation energy -1.994 eV/atom